Crystal structures (computed, machine-learned potential, ±0.05 eV per atom)

### Li13ZnNb14O42
Space group P1 (No. 1), 70 atoms in the conventional cell
Cell: a = 8.875 Å, b = 9.083 Å, c = 9.688 Å, α = 103.61 °, β = 98.72 °, γ = 99.38 °
Li: neighbours 6 O at 1.99–2.35 Å
Nb: neighbours 6 O at 1.85–2.18 Å
Zn: neighbours 6 O at 2.00–2.34 Å
O: neighbours 2 Nb at 1.85–2.18 Å, 0 to 1 Zn at 2.00–2.34 Å, 1 to 2 Li at 1.99–2.35 Å
Volume 734.1 Å³ per formula unit, formation energy -192.22 eV per formula unit

### BaMg14Y
Space group Amm2 (No. 38), 32 atoms in the conventional cell
Cell: a = 10.509 Å, b = 7.126 Å, c = 10.871 Å
Ba ×2 at 0.5000 0.0000 0.5995; neighbours 12 Mg at 3.25–3.88 Å, 2 Y at 3.56 Å
Y ×2 at 0.5000 0.5000 0.6038; neighbours 12 Mg at 3.24–3.75 Å, 2 Ba at 3.56 Å
Mg ×2 at 0.0000 0.5000 0.6810; neighbours 10 Mg at 3.06–3.33 Å
Mg ×2 at 0.0000 0.0000 0.6812; neighbours 10 Mg at 3.12–3.33 Å
Mg ×4 at 0.5000 0.2466 0.8508; neighbours 5 Mg at 3.14–3.51 Å, 2 Y at 3.24–3.26 Å, 2 Ba at 3.25 Å
Mg ×4 at 0.0000 0.2507 0.9226; neighbours 10 Mg at 3.15–3.33 Å
Mg ×8 at 0.2284 0.2424 0.1104; neighbours 8 Mg at 3.06–3.46 Å, 1 Y at 3.34 Å, 1 Ba at 3.40 Å
Mg ×4 at 0.2524 0.5000 0.8524; neighbours 9 Mg at 3.16–3.36 Å, 1 Ba at 3.74 Å, 1 Y at 3.75 Å
Mg ×4 at 0.2527 0.0000 0.8645; neighbours 9 Mg at 3.14–3.33 Å, 1 Y at 3.68 Å, 1 Ba at 3.88 Å
Volume 407.1 Å³ per formula unit, formation energy 0.97 eV per formula unit

### IrF4
Space group Fdd2 (No. 43), 40 atoms in the conventional cell
Cell: a = 9.188 Å, b = 9.701 Å, c = 5.659 Å
Ir ×8 at 0.5000 0.0000 0.7560; neighbours 6 F at 1.85–2.01 Å
F ×16 at 0.8704 0.8318 0.7271; neighbours 1 Ir at 1.85 Å
F ×16 at 0.6230 0.9154 0.4998; neighbours 2 Ir at 1.98–2.01 Å
Volume 63.0 Å³ per formula unit, formation energy -6.94 eV per formula unit

### LiBa2Mn2P4O14
Space group P1 (No. 1), 23 atoms in the conventional cell
Cell: a = 5.220 Å, b = 7.486 Å, c = 8.276 Å, α = 73.85 °, β = 86.80 °, γ = 85.42 °
Ba ×1 at 0.2214 0.0455 0.7775; neighbours 9 O at 2.62–3.18 Å
Ba ×1 at 0.8034 0.9124 0.2413; neighbours 10 O at 2.72–3.54 Å
Li ×1 at 0.8555 0.4379 0.0917; neighbours 5 O at 1.99–2.30 Å
Mn ×1 at 0.2782 0.5855 0.5839; neighbours 5 O at 2.09–2.63 Å
Mn ×1 at 0.6948 0.3969 0.4493; neighbours 4 O at 2.08–2.16 Å
P ×1 at 0.7363 0.7798 0.7180; neighbours 4 O at 1.51–1.64 Å
P ×1 at 0.2264 0.2096 0.2975; neighbours 4 O at 1.50–1.64 Å
P ×1 at 0.7259 0.3729 0.8170; neighbours 4 O at 1.51–1.62 Å
P ×1 at 0.3073 0.5989 0.1836; neighbours 4 O at 1.49–1.62 Å
O ×1 at 0.5991 0.5794 0.2059; neighbours 1 P at 1.54 Å, 1 Li at 2.00 Å, 1 Mn at 2.16 Å, 1 Ba at 2.88 Å
O ×1 at 0.4450 0.3672 0.7818; neighbours 1 P at 1.52 Å, 1 Mn at 2.13 Å, 1 Ba at 2.77 Å
O ×1 at 0.8177 0.2391 0.9784; neighbours 1 P at 1.51 Å, 1 Li at 1.99 Å, 2 Ba at 2.79–3.13 Å
O ×1 at 0.2114 0.7510 0.0375; neighbours 1 P at 1.49 Å, 2 Ba at 2.62–3.03 Å
O ×1 at 0.1503 0.6061 0.3437; neighbours 1 P at 1.53 Å, 1 Mn at 2.09 Å, 1 Ba at 2.77 Å
O ×1 at 0.9020 0.3606 0.6649; neighbours 1 P at 1.54 Å, 2 Mn at 2.08–2.63 Å, 1 Ba at 2.75 Å
O ×1 at 0.7683 0.5715 0.8501; neighbours 2 P at 1.62–1.64 Å, 1 Li at 2.03 Å
O ×1 at 0.2452 0.4052 0.1473; neighbours 2 P at 1.62–1.64 Å, 1 Li at 2.09 Å
O ×1 at 0.9383 0.2148 0.3413; neighbours 1 P at 1.53 Å, 1 Mn at 2.13 Å, 1 Li at 2.30 Å, 1 Ba at 2.77 Å
O ×1 at 0.9592 0.7931 0.5913; neighbours 1 P at 1.51 Å, 1 Mn at 2.20 Å, 2 Ba at 2.92–3.18 Å
O ×1 at 0.3920 0.2207 0.4386; neighbours 1 P at 1.51 Å, 1 Mn at 2.16 Å, 1 Ba at 2.87 Å
O ×1 at 0.4778 0.7917 0.6397; neighbours 1 P at 1.51 Å, 1 Mn at 2.09 Å, 2 Ba at 2.71–3.54 Å
O ×1 at 0.3054 0.0544 0.2191; neighbours 1 P at 1.50 Å, 2 Ba at 2.72–2.88 Å
O ×1 at 0.7390 0.9143 0.8237; neighbours 1 P at 1.51 Å, 3 Ba at 2.74–3.49 Å
Volume 309.4 Å³ per formula unit, formation energy -61.81 eV per formula unit

* * *

Crystal structures (±1.2 kcal/mol per atom)

### HoNiC2
Space group Amm2 (No. 38), 8 atoms in the conventional cell
Cell: a = 3.514 Å, b = 4.492 Å, c = 5.996 Å
Ho ×2 at 0.5000 0.0000 0.0007; neighbours 8 C at 2.61–2.64 Å, 6 Ni at 2.92 Å, 8 Ho at 3.51–4.49 Å
Ni ×2 at 0.0000 0.0000 0.6115; neighbours 4 C at 1.94–1.98 Å, 6 Ho at 2.92 Å
C ×4 at 0.0000 0.1521 0.3019; neighbours 1 C at 1.37 Å, 2 Ni at 1.94–1.98 Å, 4 Ho at 2.61–2.64 Å
Volume 47.3 Å³ per formula unit, formation energy -39 kcal/mol

### LiUO3
Space group Cm (No. 8), 10 atoms in the conventional cell
Cell: a = 9.773 Å, b = 4.217 Å, c = 3.439 Å, β = 90.24 °
Li ×2 at 0.2443 0.5000 0.8394; neighbours 5 O at 1.92–2.14 Å
U ×2 at 0.4157 0.0000 0.3403; neighbours 6 O at 2.15 Å
O ×2 at 0.5474 0.0000 0.8417; neighbours 1 Li at 1.92 Å, 2 U at 2.15 Å
O ×2 at 0.2845 0.0000 0.8387; neighbours 2 Li at 2.14 Å, 2 U at 2.15 Å
O ×2 at 0.3686 0.5000 0.3398; neighbours 2 Li at 2.10 Å, 2 U at 2.16 Å
Volume 70.9 Å³ per formula unit, formation energy -360 kcal/mol

### KCoAlP2O8
Space group Cc (No. 9), 104 atoms in the conventional cell
Cell: a = 13.238 Å, b = 13.114 Å, c = 8.627 Å, β = 99.89 °
K ×4 at 0.1746 0.7329 0.2061; neighbours 10 O at 2.80–3.45 Å
K ×4 at 0.8195 0.7658 0.2852; neighbours 10 O at 2.59–3.49 Å
Al ×4 at 0.0750 0.3722 0.0408; neighbours 4 O at 1.72–1.77 Å
Al ×4 at 0.6325 0.5606 0.3856; neighbours 4 O at 1.73–1.76 Å
Co ×4 at 0.3713 0.5685 0.1272; neighbours 4 O at 1.90–1.97 Å
Co ×4 at 0.9132 0.3794 0.4505; neighbours 4 O at 1.92–1.95 Å
P ×4 at 0.0767 0.1372 0.0269; neighbours 4 O at 1.50–1.55 Å
P ×4 at 0.8503 0.4210 0.0844; neighbours 4 O at 1.51–1.56 Å
P ×4 at 0.1425 0.4412 0.4007; neighbours 4 O at 1.51–1.55 Å
P ×4 at 0.9300 0.1403 0.4928; neighbours 4 O at 1.52–1.56 Å
O ×4 at 0.2451 0.5987 0.9821; neighbours 1 P at 1.51 Å, 1 Co at 1.95 Å, 2 K at 2.75–2.88 Å
O ×4 at 0.4035 0.4276 0.1230; neighbours 1 P at 1.52 Å, 1 Co at 1.90 Å, 1 K at 2.87 Å
O ×4 at 0.9616 0.1382 0.0013; neighbours 1 P at 1.50 Å, 1 Co at 1.97 Å, 1 K at 2.72 Å
O ×4 at 0.9416 0.3781 0.0122; neighbours 1 P at 1.56 Å, 1 Al at 1.74 Å, 1 K at 2.99 Å
O ×4 at 0.9174 0.7518 0.0504; neighbours 1 P at 1.52 Å, 1 Co at 1.92 Å, 2 K at 2.59–3.45 Å
O ×4 at 0.8594 0.5353 0.1022; neighbours 1 P at 1.51 Å, 1 Co at 1.95 Å, 1 K at 3.49 Å
O ×4 at 0.1315 0.4093 0.2271; neighbours 1 P at 1.54 Å, 1 Al at 1.72 Å, 1 K at 3.09 Å
O ×4 at 0.3631 0.6213 0.3333; neighbours 1 P at 1.52 Å, 1 Co at 1.93 Å, 1 K at 2.94 Å
O ×4 at 0.6222 0.5970 0.1903; neighbours 1 P at 1.53 Å, 1 Al at 1.73 Å, 1 K at 3.41 Å
O ×4 at 0.8414 0.3668 0.2363; neighbours 1 P at 1.51 Å, 1 Co at 1.93 Å, 1 K at 2.80 Å
O ×4 at 0.1326 0.5591 0.4046; neighbours 1 P at 1.55 Å, 1 Al at 1.75 Å, 1 K at 2.96 Å
O ×4 at 0.1164 0.7531 0.5088; neighbours 1 P at 1.55 Å, 1 Al at 1.77 Å, 2 K at 2.86–3.28 Å
O ×4 at 0.0599 0.3953 0.4795; neighbours 1 P at 1.51 Å, 1 Co at 1.93 Å, 1 K at 2.82 Å
O ×4 at 0.0450 0.1241 0.4786; neighbours 1 P at 1.56 Å, 1 Al at 1.73 Å, 1 K at 3.03 Å
O ×4 at 0.6201 0.4281 0.4054; neighbours 1 P at 1.54 Å, 1 Al at 1.76 Å, 1 K at 3.23 Å
O ×4 at 0.7535 0.6084 0.4646; neighbours 1 P at 1.55 Å, 1 Al at 1.75 Å, 2 K at 2.81–3.24 Å
Volume 184.4 Å³ per formula unit, formation energy -785 kcal/mol

### K2SeO4
Space group Pna2_1 (No. 33), 84 atoms in the conventional cell
Cell: a = 22.669 Å, b = 10.302 Å, c = 5.986 Å
K ×4 at 0.1663 0.2916 0.7735; neighbours 8 O at 2.70–3.03 Å
K ×4 at 0.3900 0.4187 0.2455; neighbours 10 O at 2.61–3.50 Å
K ×4 at 0.5003 0.7073 0.2250; neighbours 8 O at 2.69–2.92 Å
K ×4 at 0.3325 0.2079 0.7523; neighbours 9 O at 2.65–3.55 Å
K ×4 at 0.4445 0.9246 0.7294; neighbours 10 O at 2.60–3.39 Å
K ×4 at 0.2219 0.0790 0.2686; neighbours 10 O at 2.60–3.54 Å
Se ×4 at 0.2409 0.4175 0.2577; neighbours 4 O at 1.63 Å
Se ×4 at 0.4065 0.0821 0.2317; neighbours 4 O at 1.63–1.65 Å
Se ×4 at 0.0739 0.0826 0.2561; neighbours 4 O at 1.63 Å
O ×4 at 0.7293 0.6465 0.5335; neighbours 1 Se at 1.64 Å, 5 K at 2.65–3.35 Å
O ×4 at 0.9307 0.3333 0.0184; neighbours 1 Se at 1.64 Å, 5 K at 2.69–3.24 Å
O ×4 at 0.8953 0.8511 0.9765; neighbours 1 Se at 1.64 Å, 5 K at 2.70–3.39 Å
O ×4 at 0.9244 0.3429 0.4636; neighbours 1 Se at 1.64 Å, 5 K at 2.70–3.39 Å
O ×4 at 0.9396 0.5601 0.2295; neighbours 1 Se at 1.65 Å, 5 K at 2.76–3.00 Å
O ×4 at 0.9149 0.8245 0.5383; neighbours 1 Se at 1.64 Å, 5 K at 2.71–3.54 Å
O ×4 at 0.5037 0.4361 0.3051; neighbours 1 Se at 1.63 Å, 3 K at 2.61–2.92 Å
O ×4 at 0.1057 0.9413 0.2138; neighbours 1 Se at 1.64 Å, 5 K at 2.79–3.19 Å
O ×4 at 0.6646 0.9355 0.7134; neighbours 1 Se at 1.63 Å, 4 K at 2.60–3.55 Å
O ×4 at 0.7279 0.4405 0.7995; neighbours 1 Se at 1.64 Å, 5 K at 2.77–3.19 Å
O ×4 at 0.3298 0.9337 0.7157; neighbours 1 Se at 1.63 Å, 3 K at 2.60–3.03 Å
O ×4 at 0.7542 0.1765 0.4724; neighbours 1 Se at 1.64 Å, 5 K at 2.71–3.50 Å
Volume 116.5 Å³ per formula unit, formation energy -268 kcal/mol

### Cs2PdBi2
Space group Cmcm (No. 63), 20 atoms in the conventional cell
Cell: a = 7.485 Å, b = 15.150 Å, c = 6.778 Å
Cs ×4 at 0.0000 0.3934 0.7500; neighbours 8 Bi at 3.88–4.66 Å, 6 Cs at 3.97–4.68 Å, 4 Pd at 4.41 Å
Cs ×4 at 0.5000 0.3053 0.7500; neighbours 2 Pd at 3.40 Å, 8 Bi at 3.82–4.73 Å, 8 Cs at 3.97–5.32 Å
Bi ×8 at 0.8009 0.1016 0.7500; neighbours 2 Pd at 2.73 Å, 1 Bi at 2.98 Å, 8 Cs at 3.82–4.73 Å
Pd ×4 at 0.5000 0.5000 0.0000; neighbours 4 Bi at 2.73 Å, 2 Pd at 3.39 Å, 6 Cs at 3.40–4.41 Å
Volume 192.2 Å³ per formula unit, formation energy -57 kcal/mol

### K4Na4NbW7O24
Space group P4mm (No. 99), 40 atoms in the conventional cell
Cell: a = 7.795 Å, c = 7.791 Å
K ×4 at 0.2499 0.2499 0.2501; neighbours 12 O at 2.75–2.78 Å
Na ×4 at 0.2512 0.2512 0.7488; neighbours 12 O at 2.71–2.77 Å
Nb ×1 at 0.5000 0.5000 0.5022; neighbours 6 O at 1.96–1.99 Å
W ×1 at 0.0000 0.0000 0.9976; neighbours 6 O at 1.93–1.97 Å
W ×1 at 0.0000 0.0000 0.5024; neighbours 6 O at 1.93–1.97 Å
W ×2 at 0.0000 0.5000 0.9978; neighbours 6 O at 1.93–1.97 Å
W ×2 at 0.0000 0.5000 0.5024; neighbours 6 O at 1.92–1.97 Å
W ×1 at 0.5000 0.5000 0.9981; neighbours 6 O at 1.91–1.95 Å
O ×4 at 0.2499 0.0000 0.9956; neighbours 2 W at 1.95 Å, 2 Na at 2.74 Å, 2 K at 2.78 Å
O ×4 at 0.2500 0.0000 0.5046; neighbours 2 W at 1.95 Å, 2 Na at 2.73 Å, 2 K at 2.78 Å
O ×4 at 0.2500 0.5000 0.9957; neighbours 2 W at 1.95 Å, 2 Na at 2.73 Å, 2 K at 2.78 Å
O ×4 at 0.2466 0.5000 0.5051; neighbours 1 W at 1.92 Å, 1 Nb at 1.98 Å, 2 Na at 2.71 Å, 2 K at 2.78 Å
O ×1 at 0.0000 0.0000 0.2499; neighbours 2 W at 1.97 Å, 4 K at 2.75 Å
O ×1 at 0.0000 0.0000 0.7501; neighbours 2 W at 1.93 Å, 4 Na at 2.77 Å
O ×2 at 0.0000 0.5000 0.2502; neighbours 2 W at 1.97 Å, 4 K at 2.76 Å
O ×2 at 0.0000 0.5000 0.7502; neighbours 2 W at 1.93 Å, 4 Na at 2.76 Å
O ×1 at 0.5000 0.5000 0.2463; neighbours 1 W at 1.93 Å, 1 Nb at 1.99 Å, 4 K at 2.76 Å
O ×1 at 0.5000 0.5000 0.7533; neighbours 1 W at 1.91 Å, 1 Nb at 1.96 Å, 4 Na at 2.74 Å
Volume 473.4 Å³ per formula unit, formation energy -2139 kcal/mol